# Reactions of solids, 0 K (computed, machine-learned potential)

Ag2Te + BeO → Ag2O + BeTe
Formation energies (eV): Ag2Te -0.34; BeO -6.33; Ag2O -0.36; BeTe -1.12.
ΔE = 1×(-0.36) + 1×(-1.12) − 1×(-0.34) − 1×(-6.33) = 5.19 ± 0.15 eV

La2S3 + Nd2O3 → La2O3 + Nd2S3
Formation energies (eV): La2S3 -12.452; Nd2O3 -18.724; La2O3 -18.572; Nd2S3 -12.107.
ΔE = 1×(-18.572) + 1×(-12.107) − 1×(-12.452) − 1×(-18.724) ≈ 0.50 ± 0.2 eV

Zn3N2 + 3 CdSe → 3 ZnSe + Cd3N2
Formation energies (eV): Zn3N2 -0.24; CdSe -1.51; ZnSe -1.85; Cd3N2 2.37.
ΔE = 3×(-1.85) + 1×(2.37) − 1×(-0.24) − 3×(-1.51) = 1.59 ± 0.4 eV

3 K2S + 2 ScBr3 → 6 KBr + Sc2S3
Formation energies (eV): K2S -3.76; ScBr3 -7.37; KBr -4.01; Sc2S3 -11.07.
ΔE = 6×(-4.01) + 1×(-11.07) − 3×(-3.76) − 2×(-7.37) = -9.11 ± 0.4 eV

Ga2O3 + Sc2Te3 → Ga2Te3 + Sc2O3
Formation energies (eV): Ga2O3 -11.39; Sc2Te3 -7.16; Ga2Te3 -2.04; Sc2O3 -19.93.
ΔE = 1×(-2.04) + 1×(-19.93) − 1×(-11.39) − 1×(-7.16) = -3.42 ± 0.3 eV

2 Y2O3 + 3 ZrI4 → 4 YI3 + 3 ZrO2
Formation energies (eV): Y2O3 -19.94; ZrI4 -5.16; YI3 -6.54; ZrO2 -11.40.
ΔE = 4×(-6.54) + 3×(-11.40) − 2×(-19.94) − 3×(-5.16) = -5.00 ± 0.4 eV


# Crystal structures of KAg3Te2 (±4 kJ/mol)

A) C2/m, 160.2 Å³ per formula unit, relative energy 0.0 kJ/mol
   K: 7 Te at 3.54–3.72 Å, 7 Ag at 3.97–4.22 Å, 5 K at 4.36–4.96 Å
   Ag: 4 Te at 2.73–3.45 Å, 6 Ag at 2.81–3.31 Å, 2 K at 4.18 Å
   Ag: 4 Te at 2.78–3.14 Å, 5 Ag at 2.81–3.10 Å, 3 K at 4.10–4.22 Å
   Ag: 3 Te at 2.78–2.84 Å, 7 Ag at 2.91–3.31 Å, 2 K at 3.97–4.13 Å
   Te: 6 Ag at 2.78–3.14 Å, 3 K at 3.54–3.72 Å
   Te: 5 Ag at 2.73–3.45 Å, 4 K at 3.55–3.71 Å
B) C2, 160.2 Å³ per formula unit, relative energy 17.6 kJ/mol
   K: 7 Te at 3.44–3.82 Å, 6 Ag at 3.57–4.19 Å, 3 K at 3.83–4.70 Å
   Ag: 3 Ag at 2.76–2.84 Å, 3 Te at 2.77–2.88 Å, 2 K at 3.57–4.19 Å
   Ag: 3 Te at 2.72–2.92 Å, 5 Ag at 2.77–3.50 Å, 3 K at 3.91–4.03 Å
   Ag: 6 Ag at 2.76–3.50 Å, 4 Te at 2.88–3.08 Å, 1 K at 3.63 Å
   Te: 5 Ag at 2.77–3.08 Å, 4 K at 3.67–3.82 Å
   Te: 5 Ag at 2.72–3.00 Å, 3 K at 3.44–3.55 Å


# Crystal structures of Ag2TeO4 (±5 kJ/mol)

a) C2/c, 93.9 Å³ per formula unit, relative energy 0.0 kJ/mol; a = 8.964 Å, b = 9.222 Å, c = 13.630 Å, β = 91.5 °
   Ag: 2 to 5 O at 2.13–2.70 Å
   Te: 6 O at 1.85–1.98 Å
   O: 1 to 2 Te at 1.85–1.98 Å, 1 to 3 Ag at 2.13–2.70 Å
b) P-1, 109.8 Å³ per formula unit, relative energy 81.9 kJ/mol; a = 6.213 Å, b = 6.224 Å, c = 7.231 Å, α = 102.2 °, β = 103.1 °, γ = 119.4 °
   Ag: 6 O at 2.33–2.74 Å
   Te: 4 O at 1.82 Å
   O: 1 Te at 1.82 Å, 3 Ag at 2.33–2.74 Å


# Crystal structures of AgTe3 (±3 kJ/mol)

1) Im-3m, 110.2 Å³ per formula unit, energy above the lowest 0.0 kJ/mol
   Ag: 6 Te at 3.02 Å
   Te: 2 Ag at 3.02 Å, 4 Te at 3.02 Å

2) P4/mmm, 118.8 Å³ per formula unit, energy above the lowest 44.9 kJ/mol
   Ag: 2 Te at 2.67 Å, 4 Ag at 3.07 Å
   Te: 1 Ag at 2.67 Å, 4 Te at 3.07 Å
   Te: 4 Te at 3.07 Å


# Crystal structures of Ag2Te (±7 meV/atom)

a) P1, 69.9 Å³ per formula unit, energy above the lowest 51 meV/atom
   Ag: 3 to 4 Te at 2.72–3.38 Å, 3 to 5 Ag at 2.71–3.43 Å
   Te: 7 to 8 Ag at 2.72–3.38 Å

b) P1, 68.9 Å³ per formula unit, energy above the lowest 40 meV/atom
   Ag: 3 to 4 Te at 2.77–3.37 Å, 3 to 6 Ag at 2.82–3.55 Å
   Te: 7 to 9 Ag at 2.77–3.37 Å

c) Fm-3m, 72.4 Å³ per formula unit, energy above the lowest 46 meV/atom
   Ag: 4 Te at 2.86 Å, 6 Ag at 3.31 Å
   Te: 8 Ag at 2.86 Å

d) Pnma, 70.2 Å³ per formula unit, energy above the lowest 19 meV/atom
   Ag: 4 Te at 2.82–2.96 Å, 5 Ag at 2.91–3.37 Å
   Te: 8 Ag at 2.82–2.96 Å

e) Cmce, 69.1 Å³ per formula unit, energy above the lowest 50 meV/atom
   Ag: 4 Te at 2.84–2.91 Å, 5 Ag at 2.99–3.60 Å
   Te: 8 Ag at 2.84–2.91 Å

f) P2_1/c, 66.2 Å³ per formula unit, energy above the lowest 0 meV/atom
   Ag: 4 to 6 Ag at 2.83–3.08 Å, 4 Te at 2.84–3.05 Å
   Te: 8 Ag at 2.84–3.05 Å


# Mixtures of solids and their lowest-energy products at 0 K

Ag2Te + Mn -> 2 Ag + MnTe
Formation energies (kcal/mol): Ag2Te -8; Mn 0; Ag 0; MnTe -27.
ΔE = 2×(0) + 1×(-27) − 1×(-8) − 1×(0) = -19 ± 4 kcal/mol

TmN + Ca: no products of lower energy found

CsBr + MgBr2 -> CsMgBr3
Formation energies (kcal/mol): CsBr -96; MgBr2 -122; CsMgBr3 -225.
ΔE = 1×(-225) − 1×(-96) − 1×(-122) = -7 ± 0.8 kcal/mol

2 RuF3 + Re -> 2 Ru + ReF6
Formation energies (kcal/mol): RuF3 -152; Re 0; Ru 0; ReF6 -332.
ΔE = 2×(0) + 1×(-332) − 2×(-152) − 1×(0) = -28 ± 4 kcal/mol